Crystal structures (computed, ±0.07 eV per atom)

U4FeGa12
Space group Im-3m (No. 229), 34 atoms in the conventional cell
Cell: a = 8.508 Å
U ×8 at 0.7500 0.2500 0.7500
Ga ×12 at 0.5000 0.2500 0.0000
Ga ×12 at 0.5000 0.5000 0.7850
Fe ×2 at 0.0000 0.0000 0.0000
Volume 308.0 Å³ per formula unit, formation energy -7.42 eV per formula unit
Same arrangement of atoms: Er4PdGa12, Tb4AgGa12, Tm4PdGa12, Er4NiGa12

Ba6Cu12Nd2YO24
Space group Cmmm (No. 65), 90 atoms in the conventional cell
Cell: a = 3.867 Å, b = 81.447 Å, c = 3.853 Å
Ba ×4 at 0.5000 0.4554 0.5000
Ba ×4 at 0.0000 0.2881 0.5000
Ba ×4 at 0.5000 0.1209 0.5000
Nd ×4 at 0.0000 0.3336 0.5000
Y ×2 at 0.0000 0.0000 0.5000
Cu ×4 at 0.0000 0.4797 0.0000
Cu ×4 at 0.5000 0.3123 0.0000
Cu ×4 at 0.0000 0.1451 0.0000
Cu ×4 at 0.0000 0.4295 0.0000
Cu ×4 at 0.5000 0.2623 0.0000
Cu ×4 at 0.0000 0.0951 0.0000
O ×4 at 0.0000 0.4519 0.0000
O ×4 at 0.5000 0.2847 0.0000
O ×4 at 0.0000 0.1176 0.0000
O ×4 at 0.5000 0.4278 0.0000
O ×4 at 0.0000 0.2607 0.0000
O ×4 at 0.5000 0.0935 0.0000
O ×4 at 0.0000 0.4826 0.5000
O ×4 at 0.5000 0.3152 0.5000
O ×4 at 0.0000 0.1481 0.5000
O ×4 at 0.5000 0.4826 0.0000
O ×4 at 0.0000 0.3153 0.0000
O ×4 at 0.5000 0.1481 0.0000
Volume 606.8 Å³ per formula unit, formation energy -86.91 eV per formula unit

MnFe2P2O18
Space group Pc (No. 7), 46 atoms in the conventional cell
Cell: a = 8.780 Å, b = 6.930 Å, c = 9.956 Å, β = 95.98 °
Mn ×2 at 0.0053 0.2483 0.4322
Fe ×2 at 0.4955 0.1070 0.3026
Fe ×2 at 0.5054 0.6056 0.2707
P ×2 at 0.3049 0.8871 0.0702
P ×2 at 0.6931 0.3853 0.5018
O ×2 at 0.3435 0.0676 0.4296
O ×2 at 0.6450 0.5508 0.1347
O ×2 at 0.3354 0.0518 0.1720
O ×2 at 0.6728 0.5393 0.3899
O ×2 at 0.1238 0.1278 0.5605
O ×2 at 0.8727 0.6376 0.0286
O ×2 at 0.6256 0.1915 0.4535
O ×2 at 0.3700 0.6955 0.1244
O ×2 at 0.5713 0.1251 0.8110
O ×2 at 0.4271 0.6253 0.7630
O ×2 at 0.6232 0.1421 0.1887
O ×2 at 0.3877 0.6386 0.3928
O ×2 at 0.9034 0.2048 0.0613
O ×2 at 0.0876 0.7870 0.3263
O ×2 at 0.9118 0.1043 0.3347
O ×2 at 0.1073 0.6027 0.8644
O ×2 at 0.0276 0.2743 0.0941
O ×2 at 0.9607 0.7261 0.2929
Volume 301.2 Å³ per formula unit, formation energy -23.79 eV per formula unit